# Relaxed crystal structures (calculated, machine-learned potential, ±0.03 eV per atom)

NiTi2P2O10
Space group P2_1/c (No. 14), 30 atoms in the conventional cell
Cell: a = 7.326 Å, b = 7.301 Å, c = 7.315 Å, β = 119.56 °
Ti ×4 at 0.7358 0.2218 0.2058; neighbours 6 O at 1.72–2.21 Å
Ni ×2 at 0.0000 0.5000 0.5000; neighbours 6 O at 2.03–2.06 Å
P ×4 at 0.2452 0.3752 0.9948; neighbours 4 O at 1.52–1.54 Å
O ×4 at 0.7684 0.1570 0.9978; neighbours 2 Ti at 1.72–2.21 Å, 1 Ni at 2.04 Å
O ×4 at 0.2177 0.5023 0.8148; neighbours 1 P at 1.54 Å, 1 Ni at 2.06 Å, 1 Ti at 2.06 Å
O ×4 at 0.0560 0.2462 0.9080; neighbours 1 P at 1.53 Å, 1 Ni at 2.03 Å, 1 Ti at 2.08 Å
O ×4 at 0.2568 0.4891 0.1749; neighbours 1 P at 1.52 Å, 1 Ti at 1.90 Å
O ×4 at 0.4422 0.2603 0.0723; neighbours 1 P at 1.52 Å, 1 Ti at 1.89 Å
Volume 170.2 Å³ per formula unit, formation energy -40.76 eV per formula unit

Ni5TiP6O24
Space group P1 (No. 1), 36 atoms in the conventional cell
Cell: a = 8.138 Å, b = 8.284 Å, c = 8.297 Å, α = 119.90 °, β = 118.96 °, γ = 90.03 °
Ti ×1 at 0.1451 0.8603 0.7152; neighbours 6 O at 1.84–2.00 Å
Ni ×1 at 0.9996 0.0000 0.0008; neighbours 6 O at 2.01–2.18 Å
Ni ×1 at 0.6348 0.3613 0.7197; neighbours 6 O at 1.83–2.07 Å
Ni ×1 at 0.5016 0.4996 0.0015; neighbours 6 O at 2.02–2.15 Å
Ni ×1 at 0.8589 0.1403 0.2835; neighbours 6 O at 1.86–2.07 Å
Ni ×1 at 0.3599 0.6388 0.2777; neighbours 6 O at 1.86–1.88 Å
P ×1 at 0.2483 0.4524 0.4915; neighbours 4 O at 1.51–1.55 Å
P ×1 at 0.9594 0.7534 0.2095; neighbours 4 O at 1.52–1.55 Å
P ×1 at 0.5508 0.0371 0.7822; neighbours 4 O at 1.51–1.56 Å
P ×1 at 0.4582 0.9599 0.2124; neighbours 4 O at 1.48–1.59 Å
P ×1 at 0.0358 0.2573 0.7998; neighbours 4 O at 1.49–1.59 Å
P ×1 at 0.7455 0.5381 0.5040; neighbours 4 O at 1.50–1.58 Å
O ×1 at 0.1273 0.7037 0.1821; neighbours 1 P at 1.52 Å, 1 Ni at 1.86 Å
O ×1 at 0.5194 0.8671 0.5671; neighbours 1 P at 1.51 Å, 1 Ni at 1.87 Å
O ×1 at 0.2955 0.4784 0.3494; neighbours 1 P at 1.51 Å, 1 Ni at 1.87 Å
O ×1 at 0.0927 0.2468 0.3226; neighbours 1 P at 1.54 Å, 2 Ni at 1.90–2.12 Å
O ×1 at 0.1727 0.6113 0.6031; neighbours 1 P at 1.52 Å, 1 Ti at 1.86 Å
O ×1 at 0.4222 0.4611 0.6939; neighbours 1 P at 1.55 Å, 2 Ni at 1.88–2.15 Å
O ×1 at 0.9282 0.9119 0.1597; neighbours 1 P at 1.55 Å, 2 Ni at 1.89–2.08 Å
O ×1 at 0.7654 0.5867 0.0544; neighbours 1 P at 1.52 Å, 2 Ni at 2.02–2.07 Å
O ×1 at 0.6141 0.9870 0.1701; neighbours 1 P at 1.51 Å, 1 Ni at 1.86 Å
O ×1 at 0.5330 0.2326 0.8013; neighbours 1 P at 1.56 Å, 2 Ni at 1.88–2.11 Å
O ×1 at 0.2486 0.9151 0.0163; neighbours 1 P at 1.55 Å, 1 Ti at 2.00 Å, 1 Ni at 2.11 Å
O ×1 at 0.0073 0.1947 0.5834; neighbours 1 P at 1.49 Å, 1 Ni at 1.96 Å
O ×1 at 0.0171 0.8352 0.4469; neighbours 1 P at 1.53 Å, 1 Ti at 1.84 Å
O ×1 at 0.7560 0.0743 0.9688; neighbours 1 P at 1.52 Å, 2 Ni at 2.01–2.07 Å
O ×1 at 0.4666 0.7604 0.1941; neighbours 1 P at 1.59 Å, 2 Ni at 1.88–2.07 Å
O ×1 at 0.3920 0.9920 0.8161; neighbours 1 P at 1.53 Å, 1 Ti at 1.84 Å
O ×1 at 0.2377 0.4338 0.9735; neighbours 1 P at 1.59 Å, 2 Ni at 1.88–2.09 Å
O ×1 at 0.0782 0.1020 0.8548; neighbours 1 P at 1.55 Å, 1 Ti at 1.99 Å, 1 Ni at 2.09 Å
O ×1 at 0.5669 0.5321 0.3005; neighbours 1 P at 1.58 Å, 2 Ni at 1.87–2.14 Å
O ×1 at 0.8106 0.3806 0.3769; neighbours 1 P at 1.50 Å, 1 Ni at 1.86 Å
O ×1 at 0.8962 0.7468 0.6660; neighbours 1 P at 1.54 Å, 1 Ti at 1.99 Å, 1 Ni at 2.18 Å
O ×1 at 0.7019 0.5190 0.6512; neighbours 1 P at 1.50 Å, 1 Ni at 1.83 Å
O ×1 at 0.4817 0.1210 0.4207; neighbours 1 P at 1.48 Å, 1 Ni at 1.94 Å
O ×1 at 0.8708 0.3074 0.8292; neighbours 1 P at 1.50 Å, 1 Ni at 1.85 Å
Volume 402.1 Å³ per formula unit, formation energy -72.24 eV per formula unit

NiTi2P3O12
Space group R-3 (No. 148), 108 atoms in the conventional cell
Cell: a = 8.553 Å, c = 20.296 Å
Ti ×6 at 0.0000 0.0000 0.1416; neighbours 6 O at 1.96–2.07 Å
Ti ×6 at 0.0000 0.0000 0.3537; neighbours 6 O at 1.85–2.02 Å
Ni ×3 at 0.3333 0.6667 0.6667; neighbours 6 O at 2.11 Å
Ni ×3 at 0.0000 0.0000 0.5000; neighbours 6 O at 2.14 Å
P ×18 at 0.3307 0.9629 0.4177; neighbours 4 O at 1.50–1.55 Å
O ×18 at 0.0177 0.8213 0.3089; neighbours 1 P at 1.54 Å, 1 Ti at 1.85 Å
O ×18 at 0.4991 0.1466 0.4055; neighbours 1 P at 1.53 Å, 1 Ti at 2.07 Å, 1 Ni at 2.11 Å
O ×18 at 0.3347 0.8706 0.4800; neighbours 1 P at 1.50 Å, 1 Ti at 1.96 Å
O ×18 at 0.1643 0.9882 0.4228; neighbours 1 P at 1.55 Å, 1 Ti at 2.02 Å, 1 Ni at 2.14 Å
Volume 214.3 Å³ per formula unit, formation energy -47.46 eV per formula unit
Same arrangement of atoms: NiV2P3O12, LiCo2S3O12, ZnTi2P3O12, MgTi2P3O12

NiTi4P4O20
Space group Pc (No. 7), 58 atoms in the conventional cell
Cell: a = 7.425 Å, b = 7.063 Å, c = 14.597 Å, β = 119.18 °
Ti ×2 at 0.2954 0.9661 0.6306; neighbours 6 O at 1.67–2.34 Å
Ti ×2 at 0.7669 0.0045 0.6183; neighbours 6 O at 1.85–2.06 Å
Ti ×2 at 0.2694 0.5136 0.3789; neighbours 6 O at 1.80–2.28 Å
Ti ×2 at 0.7114 0.5290 0.3661; neighbours 6 O at 1.75–2.20 Å
Ni ×2 at 0.9965 0.2461 0.5017; neighbours 6 O at 1.83–2.11 Å
P ×2 at 0.4903 0.3758 0.6197; neighbours 4 O at 1.51–1.55 Å
P ×2 at 0.0048 0.6127 0.6297; neighbours 4 O at 1.51–1.57 Å
P ×2 at 0.9949 0.8877 0.3707; neighbours 4 O at 1.50–1.56 Å
P ×2 at 0.5031 0.1232 0.3779; neighbours 4 O at 1.51–1.57 Å
O ×2 at 0.5871 0.4927 0.7219; neighbours 1 P at 1.54 Å, 1 Ti at 1.85 Å
O ×2 at 0.0864 0.4953 0.7292; neighbours 1 P at 1.52 Å, 1 Ti at 1.93 Å
O ×2 at 0.5079 0.9154 0.6231; neighbours 2 Ti at 1.67–2.06 Å
O ×2 at 0.1769 0.7201 0.6242; neighbours 1 P at 1.52 Å, 1 Ti at 1.93 Å
O ×2 at 0.9830 0.0979 0.6025; neighbours 1 Ni at 1.85 Å, 2 Ti at 1.85–2.34 Å
O ×2 at 0.6595 0.2561 0.6200; neighbours 1 P at 1.51 Å, 1 Ti at 1.95 Å
O ×2 at 0.3121 0.2526 0.6146; neighbours 1 P at 1.55 Å, 1 Ti at 2.05 Å, 1 Ni at 2.11 Å
O ×2 at 0.8337 0.7426 0.6191; neighbours 1 P at 1.51 Å, 1 Ti at 1.91 Å
O ×2 at 0.3968 0.5126 0.5284; neighbours 1 P at 1.51 Å, 1 Ti at 1.91 Å
O ×2 at 0.9024 0.4773 0.5321; neighbours 1 P at 1.57 Å, 1 Ni at 1.91 Å, 1 Ti at 2.16 Å
O ×2 at 0.0912 0.0194 0.4685; neighbours 1 P at 1.56 Å, 1 Ni at 1.90 Å, 1 Ti at 2.13 Å
O ×2 at 0.5902 0.9897 0.4700; neighbours 1 P at 1.51 Å, 1 Ti at 1.91 Å
O ×2 at 0.1656 0.7571 0.3817; neighbours 1 P at 1.51 Å, 1 Ti at 1.89 Å
O ×2 at 0.6844 0.2484 0.3854; neighbours 1 P at 1.57 Å, 1 Ti at 2.03 Å, 1 Ni at 2.10 Å
O ×2 at 0.3394 0.2533 0.3788; neighbours 1 P at 1.53 Å, 1 Ti at 1.91 Å
O ×2 at 0.0092 0.3988 0.4034; neighbours 1 Ni at 1.83 Å, 2 Ti at 2.20–2.28 Å
O ×2 at 0.8268 0.7684 0.3759; neighbours 1 P at 1.54 Å, 1 Ti at 1.87 Å
O ×2 at 0.4967 0.5965 0.3774; neighbours 2 Ti at 1.75–1.80 Å
O ×2 at 0.9087 0.0057 0.2727; neighbours 1 P at 1.50 Å, 1 Ti at 1.97 Å
O ×2 at 0.4076 0.0084 0.2777; neighbours 1 P at 1.51 Å, 1 Ti at 1.90 Å
Volume 334.2 Å³ per formula unit, formation energy -75.68 eV per formula unit


# Relaxed crystal structures (±0.03 eV/atom)

### NiV2P2O10
Space group P2_1/c (No. 14), 30 atoms in the conventional cell
Cell: a = 6.292 Å, b = 7.213 Å, c = 7.379 Å, β = 90.33 °
V ×4; neighbours 6 O at 1.64–2.31 Å
Ni ×2; neighbours 6 O at 2.02–2.06 Å
P ×4; neighbours 4 O at 1.51–1.55 Å
O ×4; neighbours 1 P at 1.55 Å, 1 V at 2.02 Å, 1 Ni at 2.06 Å
O ×4; neighbours 2 V at 1.64–2.31 Å, 1 Ni at 2.04 Å
O ×4; neighbours 1 P at 1.55 Å, 1 Ni at 2.02 Å, 1 V at 2.02 Å
O ×4; neighbours 1 P at 1.52 Å, 1 V at 1.90 Å
O ×4; neighbours 1 P at 1.51 Å, 1 V at 1.90 Å
Volume 167.5 Å³ per formula unit, formation energy -2.402 eV/atom

### NiV2P2O10
Space group P2_1/c (No. 14), 30 atoms in the conventional cell
Cell: a = 7.247 Å, b = 7.211 Å, c = 7.381 Å, β = 120.08 °
V ×4; neighbours 6 O at 1.64–2.32 Å
Ni ×2; neighbours 6 O at 2.02–2.06 Å
P ×4; neighbours 4 O at 1.51–1.55 Å
O ×4; neighbours 1 P at 1.55 Å, 1 V at 2.01 Å, 1 Ni at 2.02 Å
O ×4; neighbours 1 P at 1.55 Å, 1 V at 2.02 Å, 1 Ni at 2.06 Å
O ×4; neighbours 1 P at 1.51 Å, 1 V at 1.91 Å
O ×4; neighbours 1 P at 1.51 Å, 1 V at 1.90 Å
O ×4; neighbours 2 V at 1.64–2.32 Å, 1 Ni at 2.04 Å
Volume 166.9 Å³ per formula unit, formation energy -2.397 eV/atom